Crystal structures (computed, machine-learned potential, ±3 kJ/mol per atom)

### Mo3WSe2S6
Space group P3m1 (No. 156), 12 atoms in the conventional cell
Cell: a = 3.177 Å, c = 33.801 Å
Mo ×1 at 0.6667 0.3333 0.0963
Mo ×1 at 0.0000 0.0000 0.2834
Mo ×1 at 0.0000 0.0000 0.6524
W ×1 at 0.6667 0.3333 0.4708
Se ×1 at 0.6667 0.3333 0.3337
Se ×1 at 0.6667 0.3333 0.2332
S ×1 at 0.6667 0.3333 0.6983
S ×1 at 0.0000 0.0000 0.0503
S ×1 at 0.0000 0.0000 0.4247
S ×1 at 0.0000 0.0000 0.1423
S ×1 at 0.0000 0.0000 0.5170
S ×1 at 0.6667 0.3333 0.6064
Volume 295.5 Å³ per formula unit, formation energy -1003 kJ/mol

---

### MoW2Se2S4
Space group P3m1 (No. 156), 9 atoms in the conventional cell
Cell: a = 3.188 Å, c = 27.606 Å
Mo ×1 at 0.0000 0.0000 0.8804
W ×1 at 0.0000 0.0000 0.4281
W ×1 at 0.3333 0.6667 0.6506
Se ×1 at 0.3333 0.6667 0.9417
Se ×1 at 0.3333 0.6667 0.8189
S ×1 at 0.0000 0.0000 0.5942
S ×1 at 0.3333 0.6667 0.4845
S ×1 at 0.3333 0.6667 0.3717
S ×1 at 0.0000 0.0000 0.7070
Volume 243.0 Å³ per formula unit, formation energy -708 kJ/mol

---

### MoW2Se4S2
Space group P3m1 (No. 156), 9 atoms in the conventional cell
Cell: a = 3.232 Å, c = 28.299 Å
Mo ×1 at 0.0000 0.0000 0.1190
W ×1 at 0.0000 0.0000 0.5725
W ×1 at 0.3333 0.6667 0.3494
Se ×1 at 0.0000 0.0000 0.4090
Se ×1 at 0.3333 0.6667 0.0597
Se ×1 at 0.3333 0.6667 0.1785
Se ×1 at 0.0000 0.0000 0.2897
S ×1 at 0.3333 0.6667 0.5180
S ×1 at 0.3333 0.6667 0.6270
Volume 256.0 Å³ per formula unit, formation energy -632 kJ/mol